# Relaxed crystal structures (calculated, from a machine-learned potential, ±5 kJ/mol per atom)

### MnPd2Al
Space group Fm-3m (No. 225), 16 atoms in the conventional cell
Cell: a = 6.130 Å
Mn ×4 at 0.0000 0.0000 0.0000; neighbours 8 Pd at 2.65 Å, 6 Al at 3.07 Å
Al ×4 at 0.0000 0.0000 0.5000; neighbours 8 Pd at 2.65 Å, 6 Mn at 3.07 Å
Pd ×8 at 0.2500 0.2500 0.7500; neighbours 4 Al at 2.65 Å, 4 Mn at 2.65 Å, 6 Pd at 3.07 Å
Volume 57.6 Å³ per formula unit, formation energy -280 kJ/mol
Same arrangement of atoms: Lu2RuAu, Ni2ZnGa, CrCo2Sb, LiPt2Zn

---

### MnPtAl
Space group P6_3/mmc (No. 194), 6 atoms in the conventional cell
Cell: a = 4.314 Å, c = 5.483 Å
Mn ×2 at 0.0000 0.0000 0.0000; neighbours 2 Mn at 2.74 Å, 6 Pt at 2.84 Å, 6 Al at 2.84 Å
Al ×2 at 0.6667 0.3333 0.7500; neighbours 5 Pt at 2.49–2.74 Å, 6 Mn at 2.84 Å
Pt ×2 at 0.6667 0.3333 0.2500; neighbours 5 Al at 2.49–2.74 Å, 6 Mn at 2.84 Å
Volume 44.2 Å³ per formula unit, formation energy -212 kJ/mol
Same arrangement of atoms: MnNiGa, CrCoGe, MnFeIn, LiAuSn